## Crystal structures of TiSiO4 (calculated, ±0.9 kcal/mol)

A) Ia-3d, 56.6 Å³ per formula unit, energy above the lowest 40.2 kcal/mol
   Ti: 8 O at 2.11 Å
   Si: 4 O at 1.62 Å
   O: 1 Si at 1.62 Å, 2 Ti at 2.11 Å
B) I4_1/a, 52.1 Å³ per formula unit, energy above the lowest 6.0 kcal/mol
   Ti: 8 O at 1.98–2.19 Å
   Si: 4 O at 1.65 Å
   O: 1 Si at 1.65 Å, 2 Ti at 1.98–2.19 Å
C) Cmcm, 64.4 Å³ per formula unit, energy above the lowest 2.6 kcal/mol
   Ti: 6 O at 1.84–2.04 Å
   Si: 4 O at 1.60–1.65 Å
   O: 1 Si at 1.60 Å, 1 Ti at 1.84 Å
   O: 1 Si at 1.65 Å, 2 Ti at 2.04 Å
D) I4_1/amd, 57.2 Å³ per formula unit, energy above the lowest 0.0 kcal/mol
   Ti: 8 O at 1.97–2.20 Å
   Si: 4 O at 1.61 Å
   O: 1 Si at 1.61 Å, 2 Ti at 1.97–2.20 Å

* * *

## Average Na voltages between lowest structures, 0 K (±0.14 V)

composition without Na,step,Na per unit of it,voltage against Na metal (V)
TiSi2O6,TiSi2O6 to NaTiSi2O6,0 to 1,2.13

* * *

## Crystal structures of TiSi2O6 (±1.4 kcal/mol)

a) C2/c, 103.2 Å³ per formula unit, relative energy 0.0 kcal/mol
   Ti: 6 O at 1.81–2.11 Å
   Si: 4 O at 1.60–1.64 Å
   O: 1 to 2 Si at 1.60–1.64 Å, 0 to 2 Ti at 1.81–2.11 Å

b) Pbca, 124.6 Å³ per formula unit, relative energy 10.3 kcal/mol
   Ti: 4 O at 1.79–1.81 Å
   Si: 4 O at 1.61 Å
   O: 1 to 2 Si at 1.61 Å, 0 to 1 Ti at 1.79–1.81 Å

c) Pbca, 102.5 Å³ per formula unit, relative energy 0.8 kcal/mol
   Ti: 6 O at 1.81–2.11 Å
   Si: 4 O at 1.60–1.64 Å
   O: 1 to 2 Si at 1.60–1.64 Å, 0 to 2 Ti at 1.81–2.11 Å

* * *

## Crystal structures of Na6MgTi3Si2P4O24 (±6 kcal/mol)

a) P1, 474.7 Å³ per formula unit, relative energy 1.4 kcal/mol
   Na: 6 to 8 O at 2.25–3.05 Å
   Mg: 6 O at 1.97–2.27 Å
   Ti: 6 O at 1.80–2.11 Å
   Si: 4 O at 1.57–1.67 Å
   P: 4 O at 1.50–1.57 Å
   O: 0 to 1 Si at 1.57–1.67 Å, 0 to 1 Ti at 1.80–2.11 Å, 0 to 3 Na at 2.25–3.05 Å, 0 to 1 P at 1.50–1.57 Å, 0 to 1 Mg at 1.97–2.27 Å
b) P1, 474.3 Å³ per formula unit, relative energy 0.0 kcal/mol
   Na: 6 to 9 O at 2.25–3.05 Å
   Mg: 6 O at 1.94–2.22 Å
   Ti: 6 O at 1.79–2.16 Å
   Si: 4 O at 1.56–1.67 Å
   P: 4 O at 1.49–1.59 Å
   O: 0 to 1 P at 1.49–1.59 Å, 0 to 1 Mg at 1.94–2.22 Å, 0 to 3 Na at 2.25–3.05 Å, 0 to 1 Ti at 1.79–2.16 Å, 0 to 1 Si at 1.56–1.67 Å

* * *

## Crystal structures of Li4Ti5VO12 (±14 kJ/mol)

1) P1, 223.4 Å³ per formula unit, relative energy 30.7 kJ/mol; a = 5.060 Å, b = 5.077 Å, c = 10.305 Å, α = 85.7 °, β = 76.3 °, γ = 60.4 °
   Li: 5 O at 1.98–2.28 Å
   Ti: 6 O at 1.92–2.11 Å, 0 to 2 Ti at 2.75–2.87 Å, 0 to 1 V at 2.89 Å
   V: 6 O at 2.07–2.14 Å, 1 Ti at 2.89 Å
   O: 2 to 3 Ti at 1.92–2.11 Å, 1 to 2 Li at 1.98–2.28 Å, 0 to 1 V at 2.07–2.14 Å
2) P1, 230.8 Å³ per formula unit, relative energy 0.0 kJ/mol; a = 8.789 Å, b = 8.861 Å, c = 10.309 Å, α = 86.0 °, β = 82.4 °, γ = 60.5 °
   Li: 4 to 5 O at 1.83–2.38 Å
   Ti: 6 O at 1.90–2.12 Å, 0 to 2 Ti at 2.75–2.88 Å
   V: 6 O at 2.06–2.12 Å
   O: 2 to 3 Ti at 1.90–2.12 Å, 1 to 2 Li at 1.83–2.38 Å, 0 to 1 V at 2.06–2.12 Å

* * *

## Relaxed crystal structure (±0.7 kcal/mol per atom)

### Li3Ti3VO8
Space group R-3m (No. 166), 45 atoms in the conventional cell
Cell: a = 5.841 Å, c = 14.588 Å
Li ×9 at 0.1667 0.3333 0.8333
Ti ×9 at 0.8333 0.6667 0.6667
V ×3 at 0.3333 0.6667 0.6667
O ×6 at 0.3333 0.6667 0.9212
O ×18 at 0.8342 0.6685 0.9261
Volume 143.7 Å³ per formula unit, formation energy −975 kcal/mol
Same arrangement of atoms: Li3Co3CuO8, Li3Fe3NbO8, Li3Co3NiO8, Li3Co3MnO8

* * *

## Crystal structures of MgTi3V5O16 (±7 meV/atom)

1) P1, 278.6 Å³ per formula unit, relative energy 60 meV/atom; a = 5.783 Å, b = 5.811 Å, c = 9.617 Å, α = 80.6 °, β = 81.5 °, γ = 61.2 °
   Mg: 6 O at 2.00–2.17 Å
   Ti: 6 O at 1.73–2.31 Å, 0 to 1 Ti at 2.89 Å, 1 to 3 V at 2.81–2.90 Å
   V: 4 to 6 O at 1.70–2.23 Å, 0 to 2 Ti at 2.81–2.90 Å, 0 to 1 V at 2.80 Å
   O: 1 to 3 V at 1.70–2.23 Å, 0 to 1 Mg at 2.00–2.17 Å, 0 to 2 Ti at 1.73–2.31 Å
2) P1, 269.4 Å³ per formula unit, relative energy 10 meV/atom; a = 5.847 Å, b = 5.861 Å, c = 9.041 Å, α = 89.0 °, β = 89.6 °, γ = 60.4 °
   Mg: 4 O at 1.94–1.96 Å
   Ti: 6 O at 1.81–2.22 Å, 0 to 1 V at 2.90 Å
   V: 6 O at 1.70–2.14 Å, 0 to 1 Ti at 2.90 Å, 0 to 1 V at 2.85 Å
   O: 0 to 2 Ti at 1.81–2.22 Å, 1 to 3 V at 1.70–2.14 Å, 0 to 1 Mg at 1.94–1.96 Å
3) P1, 270.1 Å³ per formula unit, relative energy 0 meV/atom; a = 5.841 Å, b = 5.869 Å, c = 9.077 Å, α = 90.5 °, β = 90.7 °, γ = 119.8 °
   Mg: 4 O at 1.94 Å
   Ti: 6 O at 1.82–2.17 Å, 0 to 1 V at 2.86–2.89 Å
   V: 6 O at 1.71–2.17 Å, 0 to 1 Ti at 2.86–2.89 Å
   O: 0 to 2 Ti at 1.82–2.17 Å, 1 to 3 V at 1.71–2.17 Å, 0 to 1 Mg at 1.94 Å
4) P1, 269.6 Å³ per formula unit, relative energy 26 meV/atom; a = 5.782 Å, b = 5.818 Å, c = 9.211 Å, α = 89.1 °, β = 89.2 °, γ = 60.5 °
   Mg: 6 O at 1.99–2.24 Å
   Ti: 6 O at 1.81–2.27 Å, 0 to 1 V at 2.88 Å
   V: 6 O at 1.67–2.37 Å, 0 to 1 V at 2.81–2.84 Å, 0 to 1 Ti at 2.88 Å
   O: 1 to 3 V at 1.67–2.37 Å, 0 to 2 Ti at 1.81–2.27 Å, 0 to 1 Mg at 1.99–2.24 Å
5) P1, 268.2 Å³ per formula unit, relative energy 29 meV/atom; a = 5.786 Å, b = 5.803 Å, c = 9.131 Å, α = 88.1 °, β = 87.8 °, γ = 61.1 °
   Mg: 6 O at 2.00–2.23 Å
   Ti: 6 O at 1.80–2.36 Å, 0 to 1 Ti at 2.90 Å, 0 to 1 V at 2.81–2.89 Å
   V: 6 O at 1.69–2.30 Å, 0 to 1 Ti at 2.81–2.89 Å, 0 to 1 V at 2.81 Å
   O: 0 to 2 Ti at 1.80–2.36 Å, 1 to 3 V at 1.69–2.30 Å, 0 to 1 Mg at 2.00–2.23 Å
6) P1, 278.7 Å³ per formula unit, relative energy 76 meV/atom; a = 5.806 Å, b = 5.808 Å, c = 9.521 Å, α = 89.8 °, β = 89.4 °, γ = 60.3 °
   Mg: 4 O at 1.84–1.97 Å
   Ti: 6 O at 1.80–2.27 Å, 1 to 2 V at 2.86–2.88 Å, 0 to 1 Ti at 2.88 Å
   V: 6 O at 1.68–2.49 Å, 0 to 2 Ti at 2.86–2.88 Å
   O: 0 to 2 Ti at 1.80–2.27 Å, 1 to 3 V at 1.68–2.49 Å, 0 to 1 Mg at 1.84–1.97 Å
7) P1, 268.4 Å³ per formula unit, relative energy 32 meV/atom; a = 5.783 Å, b = 5.844 Å, c = 9.139 Å, α = 88.5 °, β = 87.7 °, γ = 60.4 °
   Mg: 6 O at 1.97–2.17 Å
   Ti: 6 O at 1.78–2.31 Å, 0 to 2 V at 2.89 Å
   V: 6 O at 1.70–2.16 Å, 0 to 1 Ti at 2.89 Å
   O: 0 to 2 Ti at 1.78–2.31 Å, 1 to 3 V at 1.70–2.16 Å, 0 to 1 Mg at 1.97–2.17 Å
8) P1, 266.8 Å³ per formula unit, relative energy 37 meV/atom; a = 5.782 Å, b = 5.796 Å, c = 9.094 Å, α = 86.7 °, β = 87.7 °, γ = 61.3 °
   Mg: 6 O at 1.95–2.33 Å
   Ti: 6 O at 1.78–2.34 Å, 0 to 1 Ti at 2.85 Å, 0 to 1 V at 2.86–2.90 Å
   V: 6 O at 1.75–2.11 Å, 0 to 2 Ti at 2.86–2.90 Å, 0 to 1 V at 2.85 Å
   O: 1 to 3 V at 1.75–2.11 Å, 0 to 1 Mg at 1.95–2.33 Å, 0 to 2 Ti at 1.78–2.34 Å

* * *

## Relaxed crystal structure (±0.7 kcal/mol per atom)

### Fe3TiV2P6O24
Space group P1 (No. 1), 36 atoms in the conventional cell
Cell: a = 8.334 Å, b = 8.360 Å, c = 8.365 Å, α = 61.23 °, β = 61.34 °, γ = 61.36 °
Ti ×1 at 0.8561 0.8561 0.8554; neighbours 6 O at 1.85–2.02 Å
V ×1 at 0.0007 0.0007 0.0007; neighbours 6 O at 2.12–2.15 Å
V ×1 at 0.5012 0.5010 0.5011; neighbours 6 O at 2.03–2.07 Å
Fe ×1 at 0.3552 0.3537 0.3531; neighbours 6 O at 1.90–2.14 Å
Fe ×1 at 0.1441 0.1442 0.1448; neighbours 6 O at 1.90–2.06 Å
Fe ×1 at 0.6449 0.6462 0.6469; neighbours 6 O at 1.90–2.11 Å
P ×1 at 0.0485 0.4551 0.7481; neighbours 4 O at 1.50–1.55 Å
P ×1 at 0.4540 0.7480 0.0483; neighbours 4 O at 1.50–1.55 Å
P ×1 at 0.7480 0.0478 0.4539; neighbours 4 O at 1.50–1.55 Å
P ×1 at 0.2500 0.9529 0.5449; neighbours 4 O at 1.50–1.56 Å
P ×1 at 0.5448 0.2497 0.9525; neighbours 4 O at 1.50–1.56 Å
P ×1 at 0.9522 0.5440 0.2497; neighbours 4 O at 1.50–1.56 Å
O ×1 at 0.4975 0.6747 0.8946; neighbours 1 P at 1.50 Å, 1 Fe at 1.90 Å
O ×1 at 0.6741 0.8941 0.4975; neighbours 1 P at 1.50 Å, 1 Fe at 1.90 Å
O ×1 at 0.8950 0.4999 0.6730; neighbours 1 P at 1.50 Å, 1 Fe at 1.90 Å
O ×1 at 0.0663 0.2565 0.9030; neighbours 1 P at 1.53 Å, 1 Fe at 2.06 Å, 1 V at 2.13 Å
O ×1 at 0.9953 0.6164 0.8218; neighbours 1 P at 1.54 Å, 1 Ti at 1.86 Å
O ×1 at 0.2496 0.4520 0.5906; neighbours 1 P at 1.55 Å, 1 V at 2.04 Å, 1 Fe at 2.14 Å
O ×1 at 0.2555 0.9034 0.0666; neighbours 1 P at 1.53 Å, 1 Fe at 2.06 Å, 1 V at 2.12 Å
O ×1 at 0.4518 0.5894 0.2474; neighbours 1 P at 1.55 Å, 1 V at 2.06 Å, 1 Fe at 2.11 Å
O ×1 at 0.1750 0.9975 0.3920; neighbours 1 P at 1.50 Å, 1 Fe at 1.90 Å
O ×1 at 0.5906 0.2475 0.4504; neighbours 1 P at 1.55 Å, 1 V at 2.07 Å, 1 Fe at 2.11 Å
O ×1 at 0.0937 0.9303 0.7479; neighbours 1 P at 1.56 Å, 1 Ti at 2.01 Å, 1 V at 2.15 Å
O ×1 at 0.3916 0.1749 0.9965; neighbours 1 P at 1.50 Å, 1 Fe at 1.90 Å
O ×1 at 0.6161 0.8219 0.9947; neighbours 1 P at 1.54 Å, 1 Ti at 1.85 Å
O ×1 at 0.9038 0.0656 0.2558; neighbours 1 P at 1.53 Å, 1 Fe at 2.05 Å, 1 V at 2.13 Å
O ×1 at 0.4096 0.7525 0.5561; neighbours 1 P at 1.56 Å, 1 V at 2.07 Å, 1 Fe at 2.08 Å
O ×1 at 0.8217 0.9938 0.6160; neighbours 1 P at 1.54 Å, 1 Ti at 1.85 Å
O ×1 at 0.5545 0.4106 0.7526; neighbours 1 P at 1.56 Å, 1 V at 2.06 Å, 1 Fe at 2.08 Å
O ×1 at 0.7481 0.0940 0.9292; neighbours 1 P at 1.55 Å, 1 Ti at 2.02 Å, 1 V at 2.14 Å
O ×1 at 0.7504 0.5543 0.4098; neighbours 1 P at 1.56 Å, 1 V at 2.03 Å, 1 Fe at 2.11 Å
O ×1 at 0.9959 0.3915 0.1752; neighbours 1 P at 1.50 Å, 1 Fe at 1.90 Å
O ×1 at 0.9294 0.7473 0.0944; neighbours 1 P at 1.55 Å, 1 Ti at 2.02 Å, 1 V at 2.15 Å
O ×1 at 0.1090 0.5068 0.3175; neighbours 1 P at 1.51 Å, 1 Fe at 1.91 Å
O ×1 at 0.3167 0.1099 0.5088; neighbours 1 P at 1.51 Å, 1 Fe at 1.90 Å
O ×1 at 0.5088 0.3158 0.1093; neighbours 1 P at 1.51 Å, 1 Fe at 1.90 Å
Volume 424.2 Å³ per formula unit, formation energy -2020 kcal/mol

* * *

## Crystal structures of LiTi2V3O12 (±12 kJ/mol)

1) P1, 244.5 Å³ per formula unit, relative energy 15.3 kJ/mol; a = 8.773 Å, b = 9.060 Å, c = 12.303 Å, α = 89.9 °, β = 89.5 °, γ = 90.0 °
   Li: 4 O at 1.95–2.17 Å
   Ti: 6 O at 1.81–2.08 Å
   V: 4 O at 1.65–1.76 Å
   O: 1 V at 1.65–1.76 Å, 1 Ti at 1.81–2.08 Å, 0 to 2 Li at 1.95–2.17 Å
2) P2_1/c, 250.2 Å³ per formula unit, relative energy 0.0 kJ/mol; a = 8.981 Å, b = 8.941 Å, c = 15.195 Å, β = 124.9 °
   Li: 4 O at 1.96–2.01 Å
   Ti: 6 O at 1.86–2.03 Å
   V: 4 O at 1.66–1.74 Å
   O: 1 V at 1.66–1.74 Å, 1 Ti at 1.86–2.03 Å, 0 to 1 Li at 1.96–2.01 Å

* * *

## Crystal structures of TiVO4 (±0.9 kcal/mol)

A) Cm, 66.8 Å³ per formula unit, relative energy 1.5 kcal/mol; a = 10.065 Å, b = 3.823 Å, c = 3.707 Å, β = 110.6 °
   Ti: 6 O at 1.88–2.14 Å
   V: 6 O at 1.70–2.07 Å
   O: 1 to 2 Ti at 1.88–2.14 Å, 1 to 2 V at 1.70–2.07 Å

B) P1, 60.7 Å³ per formula unit, relative energy 0.0 kcal/mol; a = 5.407 Å, b = 5.410 Å, c = 8.715 Å, α = 86.4 °, β = 86.4 °, γ = 72.7 °
   Ti: 6 O at 1.83–2.11 Å, 0 to 1 V at 2.83–2.87 Å
   V: 6 O at 1.75–2.07 Å, 0 to 2 Ti at 2.83–2.87 Å
   O: 1 to 2 Ti at 1.83–2.11 Å, 1 to 2 V at 1.75–2.07 Å

C) P2_1/c, 63.3 Å³ per formula unit, relative energy 5.0 kcal/mol; a = 7.342 Å, b = 4.604 Å, c = 9.649 Å, β = 129.1 °
   Ti: 6 O at 1.83–2.25 Å, 1 Ti at 2.90 Å
   V: 6 O at 1.73–2.03 Å
   O: 1 to 2 Ti at 1.83–2.25 Å, 1 to 2 V at 1.73–2.03 Å

D) Pmn2_1, 66.8 Å³ per formula unit, relative energy 1.6 kcal/mol; a = 3.824 Å, b = 3.707 Å, c = 9.417 Å
   Ti: 6 O at 1.88–2.15 Å
   V: 6 O at 1.70–2.07 Å
   O: 1 to 2 Ti at 1.88–2.15 Å, 1 to 2 V at 1.70–2.07 Å

E) P1, 66.7 Å³ per formula unit, relative energy 2.3 kcal/mol; a = 5.395 Å, b = 7.511 Å, c = 7.633 Å, α = 104.2 °, β = 101.5 °, γ = 110.4 °
   Ti: 6 O at 1.86–2.16 Å
   V: 6 O at 1.72–2.08 Å
   O: 1 to 2 V at 1.72–2.08 Å, 1 to 2 Ti at 1.86–2.16 Å

F) P2_1, 66.6 Å³ per formula unit, relative energy 2.1 kcal/mol; a = 5.306 Å, b = 5.318 Å, c = 5.394 Å, β = 118.9 °
   Ti: 6 O at 1.87–2.12 Å
   V: 6 O at 1.74–2.05 Å
   O: 1 to 2 Ti at 1.87–2.12 Å, 1 to 2 V at 1.74–2.05 Å